Relaxed crystal structure (computed, ±3 kJ/mol per atom)

Ba2MgLa2Ti3O12
Space group P1 (No. 1), 60 atoms in the conventional cell
Cell: a = 5.601 Å, b = 5.610 Å, c = 27.123 Å, α = 89.93 °, β = 89.98 °, γ = 60.07 °
Ba ×1; neighbours 12 O at 2.68–2.93 Å
Ba ×1; neighbours 12 O at 2.69–2.92 Å
Ba ×1; neighbours 12 O at 2.73–2.88 Å
Ba ×1; neighbours 12 O at 2.74–2.87 Å
Ba ×1; neighbours 12 O at 2.74–2.87 Å
Ba ×1; neighbours 12 O at 2.73–2.88 Å
La ×1; neighbours 12 O at 2.46–3.14 Å
La ×1; neighbours 12 O at 2.42–3.19 Å
La ×1; neighbours 12 O at 2.41–3.20 Å
La ×1; neighbours 12 O at 2.43–3.19 Å
La ×1; neighbours 12 O at 2.41–3.20 Å
La ×1; neighbours 12 O at 2.46–3.15 Å
Mg ×1; neighbours 6 O at 2.04–2.06 Å
Mg ×1; neighbours 6 O at 2.05 Å
Mg ×1; neighbours 6 O at 2.05 Å
Ti ×1; neighbours 6 O at 1.94 Å
Ti ×1; neighbours 6 O at 1.88–2.07 Å
Ti ×1; neighbours 6 O at 1.89–2.08 Å
Ti ×1; neighbours 6 O at 1.94–1.96 Å
Ti ×1; neighbours 6 O at 1.89–2.07 Å
Ti ×1; neighbours 6 O at 1.90–2.10 Å
Ti ×1; neighbours 6 O at 1.87–2.13 Å
Ti ×1; neighbours 6 O at 1.86–2.12 Å
Ti ×1; neighbours 6 O at 1.86–2.13 Å
O ×1; neighbours 2 Ti at 1.98–2.05 Å, 3 Ba at 2.71–2.89 Å, 1 La at 2.77 Å
O ×1; neighbours 1 Ti at 1.88 Å, 1 Mg at 2.06 Å, 3 La at 2.47–3.14 Å, 1 Ba at 2.85 Å
O ×1; neighbours 2 Ti at 1.91–2.07 Å, 3 Ba at 2.68–2.93 Å, 1 La at 2.75 Å
O ×1; neighbours 1 Ti at 1.95 Å, 1 Mg at 2.05 Å, 4 La at 2.42–3.19 Å
O ×1; neighbours 1 Ti at 1.95 Å, 1 Mg at 2.06 Å, 4 La at 2.42–3.18 Å
O ×1; neighbours 1 Ti at 1.95 Å, 1 Mg at 2.04 Å, 4 La at 2.43–3.19 Å
O ×1; neighbours 1 Ti at 1.89 Å, 1 Mg at 2.06 Å, 3 La at 2.48–3.13 Å, 1 Ba at 2.87 Å
O ×1; neighbours 2 Ti at 1.91–2.06 Å, 1 La at 2.74 Å, 3 Ba at 2.74–2.87 Å
O ×1; neighbours 1 Ti at 1.95 Å, 1 Mg at 2.06 Å, 4 La at 2.43–3.18 Å
O ×1; neighbours 1 Ti at 1.94 Å, 1 Mg at 2.05 Å, 4 La at 2.43–3.18 Å
O ×1; neighbours 1 Ti at 1.96 Å, 1 Mg at 2.05 Å, 4 La at 2.42–3.20 Å
O ×1; neighbours 1 Ti at 1.94 Å, 1 Mg at 2.05 Å, 4 La at 2.41–3.20 Å
O ×1; neighbours 1 Ti at 1.93 Å, 1 Mg at 2.06 Å, 3 La at 2.46–3.14 Å, 1 Ba at 2.86 Å
O ×1; neighbours 1 Ti at 1.95 Å, 1 Mg at 2.05 Å, 4 La at 2.43–3.17 Å
O ×1; neighbours 1 Ti at 1.95 Å, 1 Mg at 2.04 Å, 4 La at 2.42–3.19 Å
O ×1; neighbours 2 Ti at 1.99–2.02 Å, 3 Ba at 2.69–2.92 Å, 1 La at 2.72 Å
O ×1; neighbours 2 Ti at 1.90–2.08 Å, 3 Ba at 2.71–2.89 Å, 1 La at 2.71 Å
O ×1; neighbours 1 Ti at 1.92 Å, 1 Mg at 2.05 Å, 3 La at 2.46–3.15 Å, 1 Ba at 2.86 Å
O ×1; neighbours 1 Ti at 1.94 Å, 1 Mg at 2.05 Å, 4 La at 2.43–3.19 Å
O ×1; neighbours 1 Ti at 1.96 Å, 1 Mg at 2.05 Å, 4 La at 2.41–3.19 Å
O ×1; neighbours 1 Ti at 1.95 Å, 1 Mg at 2.05 Å, 4 La at 2.42–3.20 Å
O ×1; neighbours 2 Ti at 1.90–2.08 Å, 4 Ba at 2.74–2.87 Å
O ×1; neighbours 2 Ti at 1.86–2.13 Å, 4 Ba at 2.79–2.86 Å
O ×1; neighbours 2 Ti at 1.92–2.06 Å, 4 Ba at 2.73–2.88 Å
O ×1; neighbours 2 Ti at 1.99–2.02 Å, 1 La at 2.71 Å, 3 Ba at 2.74–2.88 Å
O ×1; neighbours 1 Ti at 1.89 Å, 1 Mg at 2.06 Å, 3 La at 2.48–3.13 Å, 1 Ba at 2.88 Å
O ×1; neighbours 1 Ti at 1.93 Å, 1 Mg at 2.05 Å, 3 La at 2.47–3.15 Å, 1 Ba at 2.88 Å
O ×1; neighbours 2 Ti at 1.90–2.07 Å, 4 Ba at 2.73–2.88 Å
O ×1; neighbours 2 Ti at 1.90–2.07 Å, 4 Ba at 2.74–2.87 Å
O ×1; neighbours 2 Ti at 1.91–2.07 Å, 4 Ba at 2.76–2.85 Å
O ×1; neighbours 2 Ti at 1.87–2.10 Å, 4 Ba at 2.78–2.85 Å
O ×1; neighbours 2 Ti at 1.92–2.07 Å, 4 Ba at 2.79–2.83 Å
O ×1; neighbours 2 Ti at 1.91–2.05 Å, 4 Ba at 2.78–2.83 Å
O ×1; neighbours 2 Ti at 1.86–2.13 Å, 4 Ba at 2.78–2.86 Å
O ×1; neighbours 2 Ti at 1.90–2.08 Å, 4 Ba at 2.76–2.85 Å
O ×1; neighbours 2 Ti at 1.89–2.12 Å, 4 Ba at 2.77–2.84 Å
Volume 246.2 Å³ per formula unit, formation energy -6793 kJ/mol